Ternary fluorides from NaF and fluorides of group 9 (calculated, from a machine-learned potential, ±0.07 eV)

| element | reaction | energy per formula unit of product (eV) | change in volume (%) |
| --- | --- | --- | --- |
| Co | CoF3 + 3 NaF = Na3CoF6 | -0.84 | -2.8 |
| Rh | RhF3 + 3 NaF = Na3RhF6 | 0.15 | 15.0 |
| Ir | IrF3 + 3 NaF = Na3IrF6 | 0.31 | 16.4 |

* * *

Ternary fluorides from NaF and fluorides of the 3d metals (±1 kcal/mol)

element  reaction              reaction energy per formula unit formed (kcal/mol)  change in volume (%)
Cr       CrF3 + NaF -> NaCrF4  −8                                                  5.1
Fe       FeF3 + NaF -> NaFeF4  −7                                                  2.6
Co       CoF3 + NaF -> NaCoF4  −10                                                 4.3

* * *

Ternary chlorides from NaCl and chlorides of the lanthanides (±4 kJ/mol)

element,reaction,reaction energy per formula unit formed (kJ/mol)
Eu,EuCl3 + NaCl = NaEuCl4,6
Gd,GdCl3 + NaCl = NaGdCl4,7
Tb,TbCl3 + NaCl = NaTbCl4,1
Dy,DyCl3 + NaCl = NaDyCl4,-6
Ho,HoCl3 + NaCl = NaHoCl4,-52
Er,ErCl3 + NaCl = NaErCl4,-48
Tm,TmCl3 + NaCl = NaTmCl4,-8
Yb,YbCl3 + NaCl = NaYbCl4,-13
Lu,LuCl3 + NaCl = NaLuCl4,-48

* * *

Ternary selenides from Na2Se and selenides of the 3d metals (±8 kcal/mol)

element	reaction	reaction energy per formula unit formed (kcal/mol)
Mn	MnSe + 3 Na2Se → Na6MnSe4	-6
Fe	FeSe + 3 Na2Se → Na6FeSe4	-5
Zn	ZnSe + 3 Na2Se → Na6ZnSe4	-4